# Relaxed crystal structures (calculated, ±0.05 eV per atom)

### Er2GeO5
Space group P2_1/c (No. 14), 32 atoms in the conventional cell
Cell: a = 9.233 Å, b = 6.854 Å, c = 6.703 Å, β = 98.94 °
Er ×4 at 0.3495 0.6427 0.9853; neighbours 7 O at 2.21–2.43 Å
Er ×4 at 0.0301 0.6197 0.2298; neighbours 7 O at 2.20–2.53 Å
Ge ×4 at 0.2994 0.1015 0.9872; neighbours 4 O at 1.72–1.78 Å
O ×4 at 0.4016 0.1882 0.4890; neighbours 1 Ge at 1.72 Å, 2 Er at 2.30–2.32 Å
O ×4 at 0.3635 0.9275 0.1674; neighbours 1 Ge at 1.73 Å, 2 Er at 2.21–2.30 Å
O ×4 at 0.2808 0.5674 0.2828; neighbours 1 Ge at 1.78 Å, 3 Er at 2.24–2.43 Å
O ×4 at 0.1083 0.3534 0.4743; neighbours 1 Ge at 1.78 Å, 3 Er at 2.35–2.53 Å
O ×4 at 0.1051 0.8799 0.4162; neighbours 4 Er at 2.20–2.31 Å
Volume 104.8 Å³ per formula unit, formation energy -26.32 eV per formula unit

### Mg2CrTa2O8
Space group P-1 (No. 2), 26 atoms in the conventional cell
Cell: a = 5.134 Å, b = 5.976 Å, c = 9.907 Å, α = 105.21 °, β = 90.94 °, γ = 90.93 °
Mg ×2 at 0.7529 0.4158 0.5447; neighbours 6 O at 1.98–2.46 Å
Mg ×2 at 0.7436 0.8716 0.4555; neighbours 6 O at 1.99–2.40 Å
Ta ×2 at 0.7409 0.2926 0.2357; neighbours 6 O at 1.85–2.31 Å
Ta ×2 at 0.7618 0.0336 0.7636; neighbours 6 O at 1.82–2.33 Å
Cr ×2 at 0.2499 0.3531 0.0011; neighbours 6 O at 2.02–2.40 Å
O ×2 at 0.0736 0.2063 0.1462; neighbours 2 Ta at 1.95–2.06 Å, 1 Cr at 2.08 Å
O ×2 at 0.4335 0.0130 0.8517; neighbours 2 Ta at 1.93–1.99 Å, 1 Cr at 2.40 Å
O ×2 at 0.5870 0.4492 0.1187; neighbours 1 Ta at 1.85 Å, 2 Cr at 2.06 Å
O ×2 at 0.9255 0.2857 0.8784; neighbours 1 Ta at 1.82 Å, 2 Cr at 2.02–2.38 Å
O ×2 at 0.4510 0.2971 0.3751; neighbours 3 Mg at 2.01–2.40 Å, 2 Ta at 2.04–2.33 Å
O ×2 at 0.0505 0.9090 0.6259; neighbours 3 Mg at 2.01–2.46 Å, 2 Ta at 2.05–2.31 Å
O ×2 at 0.3757 0.8444 0.3831; neighbours 1 Ta at 1.92 Å, 3 Mg at 1.98–2.11 Å
O ×2 at 0.1211 0.4475 0.6147; neighbours 1 Ta at 1.96 Å, 3 Mg at 1.99–2.07 Å
Volume 146.6 Å³ per formula unit, formation energy -38.05 eV per formula unit

### Li8MnO6
Space group R-3 (No. 148), 45 atoms in the conventional cell
Cell: a = 5.286 Å, c = 14.586 Å
Li ×18 at 0.3543 0.3723 0.8827; neighbours 4 O at 1.86–2.03 Å
Li ×6 at 0.6667 0.3333 0.9925; neighbours 6 O at 2.08–2.26 Å
Mn ×3 at 0.0000 0.0000 0.0000; neighbours 6 O at 1.95 Å
O ×18 at 0.3447 0.3718 0.7439; neighbours 6 Li at 1.86–2.26 Å, 1 Mn at 1.95 Å
Volume 117.6 Å³ per formula unit, formation energy -31.42 eV per formula unit
Same arrangement of atoms: Li8NbS6, Li8PtO6, Li8BiS6, Li8HfO6

### SrMg
Space group C2/m (No. 12), 12 atoms in the conventional cell
Cell: a = 12.275 Å, b = 5.791 Å, c = 7.175 Å, β = 120.06 °
Sr ×2 at 0.0000 0.0000 0.0000; neighbours 8 Mg at 3.59–4.12 Å, 6 Sr at 3.93–3.98 Å
Sr ×4 at 0.3624 0.0000 0.2024; neighbours 7 Mg at 3.49–3.89 Å, 6 Sr at 3.90–4.05 Å
Mg ×4 at 0.2150 0.5000 0.3658; neighbours 3 Mg at 3.13–3.34 Å, 8 Sr at 3.67–4.12 Å
Mg ×2 at 0.5000 0.5000 0.5000; neighbours 2 Mg at 3.13 Å, 6 Sr at 3.49–3.59 Å
Volume 73.6 Å³ per formula unit, formation energy 0.03 eV per formula unit

### NaCrF4
Space group P2_1/c (No. 14), 24 atoms in the conventional cell
Cell: a = 7.787 Å, b = 5.268 Å, c = 7.349 Å, β = 100.94 °
Na ×4 at 0.1376 0.7810 0.8875; neighbours 6 F at 2.19–2.63 Å
Cr ×4 at 0.3309 0.2576 0.7017; neighbours 6 F at 1.85–1.94 Å
F ×4 at 0.1944 0.5229 0.1244; neighbours 1 Cr at 1.85 Å, 2 Na at 2.19–2.31 Å
F ×4 at 0.1286 0.0478 0.1884; neighbours 1 Cr at 1.87 Å, 3 Na at 2.23–2.63 Å
F ×4 at 0.3321 0.1414 0.9509; neighbours 2 Cr at 1.92 Å, 1 Na at 2.42 Å
F ×4 at 0.4587 0.5623 0.7938; neighbours 2 Cr at 1.93 Å
Volume 74.0 Å³ per formula unit, formation energy -18.22 eV per formula unit

### TlSr2Ni2YO7
Space group Pmm2 (No. 25), 13 atoms in the conventional cell
Cell: a = 3.724 Å, b = 12.077 Å, c = 3.735 Å
Sr ×2 at 0.0000 0.2075 0.4967; neighbours 9 O at 2.52–2.80 Å
Y ×1 at 0.0000 0.5000 0.4977; neighbours 8 O at 2.36 Å
Tl ×1 at 0.5000 0.0000 0.9413; neighbours 6 O at 2.09–2.97 Å
Ni ×2 at 0.5000 0.3617 0.9980; neighbours 5 O at 1.88–2.29 Å
O ×2 at 0.5000 0.3798 0.4980; neighbours 2 Ni at 1.88 Å, 2 Y at 2.36 Å, 2 Sr at 2.79 Å
O ×2 at 0.0000 0.3804 0.9975; neighbours 2 Ni at 1.88 Å, 2 Y at 2.36 Å, 2 Sr at 2.80 Å
O ×2 at 0.5000 0.1719 0.0105; neighbours 1 Tl at 2.09 Å, 1 Ni at 2.29 Å, 4 Sr at 2.64–2.71 Å
O ×1 at 0.0000 0.0000 0.5598; neighbours 4 Tl at 2.34–2.97 Å, 2 Sr at 2.52 Å
Volume 168.0 Å³ per formula unit, formation energy -29.20 eV per formula unit

### BaCO3
Space group P6_3mc (No. 186), 10 atoms in the conventional cell
Cell: a = 5.280 Å, c = 6.128 Å
Ba ×2 at 0.3333 0.6667 0.8783; neighbours 9 O at 2.73–2.83 Å
C ×2 at 0.0000 0.0000 0.7160; neighbours 3 O at 1.29 Å
O ×6 at 0.8594 0.1406 0.7186; neighbours 1 C at 1.29 Å, 3 Ba at 2.73–2.83 Å
Volume 74.0 Å³ per formula unit, formation energy -12.65 eV per formula unit

### CaRh2B2
Space group Fddd (No. 70), 40 atoms in the conventional cell, origin choice 2
Cell: a = 5.858 Å, b = 9.204 Å, c = 10.569 Å
Ca ×8 at 0.8750 0.8750 0.8750; neighbours 6 B at 2.98–3.10 Å, 10 Rh at 3.01–3.92 Å, 4 Ca at 3.80 Å
B ×16 at 0.3750 0.6983 0.8750; neighbours 4 Rh at 2.06–2.12 Å, 3 Ca at 2.98–3.10 Å
Rh ×16 at 0.8750 0.3750 0.0044; neighbours 4 B at 2.06–2.12 Å, 3 Rh at 2.73 Å, 5 Ca at 3.01–3.92 Å
Volume 71.2 Å³ per formula unit, formation energy -2.80 eV per formula unit